Relaxed crystal structures (calculated, from a machine-learned potential, ±0.9 kcal/mol per atom)

### ThPO5
Space group Cmce (No. 64), 56 atoms in the conventional cell
Cell: a = 7.107 Å, b = 9.384 Å, c = 12.789 Å
Th ×8 at 0.5000 0.2113 0.4251; neighbours 8 O at 2.28–2.55 Å
P ×8 at 0.5000 0.3935 0.6388; neighbours 4 O at 1.51–1.55 Å
O ×16 at 0.3310 0.3275 0.5789; neighbours 1 P at 1.55 Å, 2 Th at 2.38–2.55 Å
O ×8 at 0.5000 0.3467 0.7519; neighbours 1 P at 1.51 Å, 1 Th at 2.28 Å
O ×8 at 0.5000 0.5542 0.6289; neighbours 1 P at 1.51 Å, 1 Th at 2.31 Å
O ×8 at 0.5000 0.0356 0.5531; neighbours 1 O at 1.51 Å, 2 Th at 2.32 Å
Volume 106.6 Å³ per formula unit, formation energy -505 kcal/mol

### ThP2O7
Space group Pa-3 (No. 205), 40 atoms in the conventional cell
Cell: a = 8.939 Å
Th ×4 at 0.5000 0.0000 0.0000; neighbours 6 O at 2.28 Å
P ×8 at 0.8988 0.6012 0.3988; neighbours 4 O at 1.51–1.57 Å
O ×24 at 0.2610 0.0711 0.0554; neighbours 1 P at 1.51 Å, 1 Th at 2.28 Å
O ×4 at 0.0000 0.0000 0.0000; neighbours 2 P at 1.57 Å
Volume 178.6 Å³ per formula unit, formation energy -707 kcal/mol
Same arrangement of atoms: CeP2O7, HfP2O7, ZrP2O7

### Th4P5O23
Space group P1 (No. 1), 32 atoms in the conventional cell
Cell: a = 6.652 Å, b = 7.037 Å, c = 10.740 Å, α = 87.91 °, β = 76.25 °, γ = 89.69 °
Th ×1 at 0.0337 0.2135 0.7081; neighbours 7 O at 2.22–2.53 Å
Th ×1 at 0.7209 0.2499 0.2854; neighbours 8 O at 2.27–2.71 Å
Th ×1 at 0.3287 0.7133 0.7167; neighbours 8 O at 2.26–2.62 Å
Th ×1 at 0.9957 0.7468 0.2625; neighbours 9 O at 2.31–2.74 Å
P ×1 at 0.8999 0.7212 0.6260; neighbours 4 O at 1.51–1.56 Å
P ×1 at 0.5262 0.2185 0.6465; neighbours 4 O at 1.51–1.55 Å
P ×1 at 0.4963 0.7452 0.3568; neighbours 4 O at 1.51–1.56 Å
P ×1 at 0.1592 0.2430 0.3565; neighbours 4 O at 1.52–1.55 Å
P ×1 at 0.0997 0.4098 0.9956; neighbours 4 O at 1.46–1.66 Å
O ×1 at 0.0086 0.2755 0.9139; neighbours 1 P at 1.53 Å, 1 Th at 2.24 Å
O ×1 at 0.0092 0.8796 0.6843; neighbours 1 P at 1.56 Å, 2 Th at 2.38–2.51 Å
O ×1 at 0.0174 0.5418 0.6563; neighbours 1 P at 1.55 Å, 2 Th at 2.36–2.62 Å
O ×1 at 0.9236 0.7572 0.4837; neighbours 1 P at 1.51 Å, 1 Th at 2.31 Å
O ×1 at 0.6910 0.2107 0.7220; neighbours 1 P at 1.51 Å, 1 Th at 2.25 Å
O ×1 at 0.6740 0.7090 0.6967; neighbours 1 P at 1.52 Å, 1 Th at 2.26 Å
O ×1 at 0.6432 0.9193 0.3288; neighbours 1 P at 1.55 Å, 2 Th at 2.39–2.59 Å
O ×1 at 0.6532 0.5798 0.3185; neighbours 1 P at 1.56 Å, 2 Th at 2.39–2.50 Å
O ×1 at 0.6245 0.2335 0.5037; neighbours 1 P at 1.52 Å, 1 Th at 2.28 Å
O ×1 at 0.2240 0.7594 0.9357; neighbours 1 O at 1.49 Å, 1 Th at 2.32 Å
O ×1 at 0.3949 0.7262 0.4983; neighbours 1 P at 1.51 Å, 1 Th at 2.28 Å
O ×1 at 0.3739 0.3840 0.6868; neighbours 1 P at 1.54 Å, 2 Th at 2.36–2.53 Å
O ×1 at 0.3779 0.0463 0.6838; neighbours 1 P at 1.55 Å, 2 Th at 2.37–2.53 Å
O ×1 at 0.3823 0.2583 0.2801; neighbours 1 P at 1.52 Å, 1 Th at 2.27 Å
O ×1 at 0.3368 0.7517 0.2763; neighbours 1 P at 1.52 Å, 1 Th at 2.31 Å
O ×1 at 0.0869 0.6077 0.9089; neighbours 1 O at 1.49 Å, 1 P at 1.66 Å, 1 Th at 2.39 Å
O ×1 at 0.3103 0.3765 0.0093; neighbours 1 P at 1.46 Å
O ×1 at 0.1547 0.2034 0.4970; neighbours 1 P at 1.52 Å, 1 Th at 2.22 Å
O ×1 at 0.0285 0.4203 0.3424; neighbours 1 P at 1.54 Å, 2 Th at 2.45–2.58 Å
O ×1 at 0.0383 0.0840 0.3098; neighbours 1 P at 1.55 Å, 2 Th at 2.47 Å
O ×1 at 0.9349 0.4455 0.1203; neighbours 1 P at 1.54 Å, 2 Th at 2.39–2.74 Å
O ×1 at 0.9195 0.9925 0.1171; neighbours 1 O at 1.33 Å, 2 Th at 2.42–2.71 Å
O ×1 at 0.8289 0.8410 0.0843; neighbours 1 O at 1.33 Å, 1 Th at 2.50 Å
Volume 488.0 Å³ per formula unit, formation energy -2161 kcal/mol


Relaxed crystal structure

### ThP4O12
Space group C2/m (No. 12), 34 atoms in the conventional cell
Cell: a = 11.043 Å, b = 6.385 Å, c = 7.799 Å, β = 128.31 °
Th ×2 at 0.0000 0.0000 0.5000; neighbours 8 O at 2.36–2.52 Å
P ×4 at 0.3747 0.5000 0.9443; neighbours 4 O at 1.47–1.61 Å, 1 P at 2.33 Å
P ×4 at 0.8677 0.5000 0.5718; neighbours 4 O at 1.49–1.69 Å
O ×4 at 0.0000 0.1748 0.0000; neighbours 2 P at 1.61 Å
O ×8 at 0.9581 0.6977 0.6319; neighbours 1 P at 1.49 Å, 1 Th at 2.36 Å
O ×4 at 0.2415 0.5000 0.7038; neighbours 2 P at 1.50–1.69 Å
O ×4 at 0.1684 0.0000 0.9116; neighbours 1 P at 1.47 Å, 1 Th at 2.52 Å
O ×4 at 0.7578 0.5000 0.6238; neighbours 1 P at 1.50 Å, 1 Th at 2.37 Å
Volume 215.7 Å³ per formula unit, formation energy -1047 kcal/mol